Crystal structures (computed, machine-learned potential, ±0.05 eV per atom)

Be2Ho2SiO7
Space group P-42_1m (No. 113), 24 atoms in the conventional cell
Cell: a = 7.259 Å, c = 4.725 Å
Ho ×4 at 0.3409 0.1591 0.9934
Be ×4 at 0.6370 0.1370 0.4593
Si ×2 at 0.0000 0.0000 0.5000
O ×4 at 0.3587 0.8587 0.7931
O ×2 at 0.0000 0.5000 0.6820
O ×8 at 0.5811 0.3373 0.2995
Volume 124.5 Å³ per formula unit, formation energy -42.84 eV per formula unit
Same arrangement of atoms: Ca2Al2SiO7, Sr2MgGe2O7, Be2Pr2GeO7, Ba2CoGe2O7

BeI2
Space group Ibam (No. 72), 12 atoms in the conventional cell
Cell: a = 5.994 Å, b = 11.158 Å, c = 6.005 Å
Be ×4 at 0.0000 0.5000 0.2500
I ×8 at 0.7777 0.6189 0.5000
Volume 100.4 Å³ per formula unit, formation energy -2.14 eV per formula unit

BeIn3
Space group C2 (No. 5), 8 atoms in the conventional cell
Cell: a = 6.961 Å, b = 5.723 Å, c = 4.530 Å, β = 104.35 °
Be ×2 at 0.0000 0.2514 0.5000
In ×4 at 0.6529 0.4035 0.3079
In ×2 at 0.0000 0.4409 0.0000
Volume 87.4 Å³ per formula unit, formation energy 0.83 eV per formula unit

BeLa3InS7
Space group P6_3 (No. 173), 24 atoms in the conventional cell
Cell: a = 10.095 Å, c = 6.153 Å
La ×6 at 0.1435 0.3938 0.2393
Be ×2 at 0.3333 0.6667 0.6526
In ×2 at 0.0000 0.0000 0.0290
S ×6 at 0.0879 0.2379 0.7880
S ×6 at 0.4106 0.5217 0.5234
S ×2 at 0.3333 0.6667 0.9984
Volume 271.5 Å³ per formula unit, formation energy -22.31 eV per formula unit
Same arrangement of atoms: BePr3CrS7, Nd3GaFeS7, CdCe3AlS7, La3MnFeS7